# Crystal structures (computed, ±0.05 eV per atom)

### Li5CoOF5
Space group P4/mmm (No. 123), 12 atoms in the conventional cell
Cell: a = 2.858 Å, c = 12.200 Å
Li ×1 at 0.0000 0.0000 0.5000; neighbours 6 F at 1.97–2.02 Å
Li ×2 at 0.0000 0.0000 0.8247; neighbours 5 F at 2.00–2.02 Å, 1 O at 2.14 Å
Li ×2 at 0.5000 0.5000 0.3398; neighbours 6 F at 1.95–2.02 Å
Co ×1 at 0.5000 0.5000 0.0000; neighbours 4 O at 2.02 Å, 2 F at 2.19 Å
O ×1 at 0.0000 0.0000 0.0000; neighbours 4 Co at 2.02 Å, 2 Li at 2.14 Å
F ×1 at 0.5000 0.5000 0.5000; neighbours 6 Li at 1.95–2.02 Å
F ×2 at 0.5000 0.5000 0.8205; neighbours 5 Li at 1.96–2.02 Å, 1 Co at 2.19 Å
F ×2 at 0.0000 0.0000 0.3389; neighbours 6 Li at 1.97–2.02 Å
Volume 99.7 Å³ per formula unit, formation energy -34.12 eV per formula unit

### GaP
Space group P6_3mc (No. 186), 4 atoms in the conventional cell
Cell: a = 3.840 Å, c = 6.331 Å
Ga ×2 at 0.6667 0.3333 0.5001; neighbours 4 P at 2.36 Å
P ×2 at 0.6667 0.3333 0.8739; neighbours 4 Ga at 2.36 Å
Volume 40.4 Å³ per formula unit, formation energy -1.02 eV per formula unit